JPdIn, J = La, Nd, Sm and Tb, space group P-62m (No. 189) (calculated, ±0.05 eV per atom)

| compound | a (Å) | c (Å) | volume per formula unit (Å³) | J–Pd distance (Å) | energy of formation (eV per formula unit) |
| --- | --- | --- | --- | --- | --- |
| LaPdIn | 7.711 | 4.090 | 70.2 | 3.09 | -2.67 |
| NdPdIn | 7.652 | 3.949 | 66.7 | 3.04 | -2.76 |
| SmPdIn | 7.620 | 3.909 | 65.5 | 3.02 | -2.77 |
| TbPdIn | 7.609 | 3.810 | 63.7 | 2.99 | -2.80 |

---

JPt2In, J = Pm, Ho, Er and Lu, space group Fm-3m (No. 225)

PmPt2In: a 6.785 Å; volume per formula unit 78.1 Å³; J–Pt distance 2.94 Å; formation energy from the elements -3.41 eV per formula unit. HoPt2In: a 6.673 Å; volume per formula unit 74.3 Å³; J–Pt distance 2.89 Å; formation energy from the elements -3.80 eV per formula unit. ErPt2In: a 6.658 Å; volume per formula unit 73.8 Å³; J–Pt distance 2.88 Å; formation energy from the elements -3.83 eV per formula unit. LuPt2In: a 6.611 Å; volume per formula unit 72.2 Å³; J–Pt distance 2.86 Å; formation energy from the elements -3.86 eV per formula unit.